IrCuAl2 polymorphs (computed, ±3 kJ/mol)

A) Cmme, 53.0 Å³ per formula unit, relative energy 0.0 kJ/mol; a = 5.061 Å, b = 8.065 Å, c = 5.195 Å
   Al (0.250, 0.000, 0.000): 6 Al at 2.53–2.93 Å, 4 Ir at 2.56 Å, 2 Cu at 2.60 Å
   Al (0.500, 0.750, 0.671): 4 Cu at 2.54 Å, 4 Ir at 2.56–2.65 Å, 4 Al at 2.93 Å
   Cu (0.250, 0.000, 0.500): 2 Cu at 2.53 Å, 6 Al at 2.54–2.60 Å, 4 Ir at 2.91 Å
   Ir (0.500, 0.250, 0.821): 8 Al at 2.56–2.65 Å, 4 Cu at 2.91 Å, 2 Ir at 3.14 Å
B) Cm, 53.6 Å³ per formula unit, relative energy 46.4 kJ/mol; a = 8.953 Å, b = 2.949 Å, c = 4.253 Å, β = 107.3 °
   Al (0.632, 0.500, 0.310): 3 Ir at 2.52–2.57 Å, 4 Cu at 2.57–2.61 Å, 6 Al at 2.81–3.00 Å
   Al (0.371, 0.000, 0.945): 3 Cu at 2.55 Å, 4 Ir at 2.58 Å, 6 Al at 2.81–3.00 Å
   Cu (0.628, 0.000, 0.803): 7 Al at 2.55–2.61 Å, 4 Ir at 2.78–3.01 Å, 2 Cu at 2.95 Å
   Ir (0.370, 0.500, 0.442): 7 Al at 2.52–2.60 Å, 4 Cu at 2.78–3.01 Å, 2 Ir at 2.95 Å

* * *

ZrIrAs polymorphs (±1.9 kJ/mol)

A) F-43m, 55.0 Å³ per formula unit, energy above the lowest 152.8 kJ/mol; a = 6.035 Å
   Zr (0.000, 0.500, 0.500): 4 As at 2.61 Å, 6 Ir at 3.02 Å, 12 Zr at 4.27 Å
   As (0.250, 0.250, 0.250): 4 Ir at 2.61 Å, 4 Zr at 2.61 Å
   Ir (0.500, 0.500, 0.500): 4 As at 2.61 Å, 6 Zr at 3.02 Å
B) F-43m, 56.3 Å³ per formula unit, energy above the lowest 0.0 kJ/mol; a = 6.085 Å
   Zr (0.250, 0.250, 0.250): 4 Ir at 2.63 Å, 6 As at 3.04 Å, 12 Zr at 4.30 Å
   As (0.750, 0.250, 0.250): 4 Ir at 2.63 Å, 6 Zr at 3.04 Å
   Ir (0.500, 0.500, 0.500): 4 Zr at 2.63 Å, 4 As at 2.63 Å

* * *

AuIrN5Cl6 polymorphs (±8 kJ/mol)

A) P1, 318.3 Å³ per formula unit, energy above the lowest 0.0 kJ/mol; a = 8.093 Å, b = 8.849 Å, c = 10.540 Å, α = 71.6 °, β = 75.0 °, γ = 63.9 °
   Ir: 3 N at 1.66–2.01 Å, 2 to 3 Cl at 2.28–2.90 Å
   Au: 4 Cl at 2.24–2.35 Å
   N: 0 to 1 Cl at 1.66–1.84 Å, 0 to 1 Ir at 1.66–2.01 Å, 0 to 1 N at 1.10 Å
   Cl: 0 to 1 Au at 2.24–2.35 Å, 0 to 1 Ir at 2.28–2.90 Å, 0 to 1 N at 1.66–1.84 Å
B) P-1, 273.3 Å³ per formula unit, energy above the lowest 845.3 kJ/mol; a = 6.990 Å, b = 7.081 Å, c = 11.943 Å, α = 78.1 °, β = 77.7 °, γ = 73.3 °
   Ir: 5 N at 1.68–2.22 Å, 2 Cl at 2.42–2.67 Å
   Au: 4 Cl at 2.27–2.35 Å
   N: 0 to 1 Cl at 1.55–1.67 Å, 1 Ir at 1.68–2.22 Å
   Cl: 0 to 1 Au at 2.27–2.35 Å, 0 to 2 N at 1.55–1.67 Å, 0 to 1 Ir at 2.42–2.67 Å

* * *

EIr2B2 (Fddd), E = Ce, Pr, Nd, Sm, Tb and Dy (±0.05 eV per atom)

- CeIr2B2: a 6.029 Å, b 9.373 Å, c 10.508 Å, energy of formation -3.65 eV per formula unit
- PrIr2B2: a 6.020 Å, b 9.342 Å, c 10.540 Å, energy of formation -3.56 eV per formula unit
- NdIr2B2: a 6.000 Å, b 9.317 Å, c 10.546 Å, energy of formation -3.57 eV per formula unit
- SmIr2B2: a 5.922 Å, b 9.282 Å, c 10.625 Å, energy of formation -3.60 eV per formula unit
- TbIr2B2: a 5.805 Å, b 9.232 Å, c 10.753 Å, energy of formation -3.54 eV per formula unit
- DyIr2B2: a 5.753 Å, b 9.218 Å, c 10.829 Å, energy of formation -3.56 eV per formula unit

* * *

QIr3B2 (P6/mmm), Q = La, Ce, Pr and Er (±5 kJ/mol per atom)

{"compound": "LaIr3B2", "a (Å)": "5.544", "c (Å)": "3.092", "energy of formation (kJ/mol)": "−345"}
{"compound": "CeIr3B2", "a (Å)": "5.460", "c (Å)": "3.138", "energy of formation (kJ/mol)": "−382"}
{"compound": "PrIr3B2", "a (Å)": "5.496", "c (Å)": "3.101", "energy of formation (kJ/mol)": "−367"}
{"compound": "ErIr3B2", "a (Å)": "5.415", "c (Å)": "3.101", "energy of formation (kJ/mol)": "−382"}

* * *

Cr2IrB2 polymorphs (±3 kJ/mol)

A) Pnnm, 48.7 Å³ per formula unit, energy above the lowest 0.0 kJ/mol; a = 7.100 Å, b = 9.180 Å, c = 2.989 Å
   Cr (0.811, 0.136, 0.500): 5 B at 2.17–2.55 Å, 6 Cr at 2.68–3.06 Å, 5 Ir at 2.69–2.72 Å
   Cr (0.567, 0.861, 0.500): 7 B at 2.19–2.49 Å, 3 Ir at 2.67–2.70 Å, 7 Cr at 2.68–3.06 Å
   B (0.117, 0.462, 0.500): 2 B at 1.77–1.80 Å, 6 Cr at 2.19–2.24 Å, 1 Ir at 2.27 Å
   B (0.126, 0.269, 0.500): 1 B at 1.77 Å, 2 Ir at 2.11 Å, 6 Cr at 2.17–2.55 Å
   Ir (0.624, 0.393, 0.500): 3 B at 2.11–2.27 Å, 3 Ir at 2.63–2.99 Å, 8 Cr at 2.67–2.72 Å

B) Cmcm, 48.8 Å³ per formula unit, energy above the lowest 0.5 kJ/mol; a = 2.949 Å, b = 9.946 Å, c = 13.297 Å
   Cr (0.000, 0.172, 0.442): 5 B at 2.17–2.52 Å, 6 Cr at 2.64–3.08 Å, 5 Ir at 2.71–2.74 Å
   Cr (0.500, 0.498, 0.250): 6 B at 2.21–2.54 Å, 4 Ir at 2.65 Å, 7 Cr at 2.70–3.08 Å
   Cr (0.500, 0.230, 0.750): 8 B at 2.19 Å, 7 Cr at 2.70–2.95 Å, 2 Ir at 2.74 Å
   B (0.000, 0.200, 0.870): 1 B at 1.78 Å, 2 Ir at 2.12 Å, 6 Cr at 2.17–2.54 Å
   B (0.000, 0.364, 0.819): 2 B at 1.78–1.83 Å, 6 Cr at 2.19–2.23 Å, 1 Ir at 2.27 Å
   Ir (0.500, 0.057, 0.911): 3 B at 2.12–2.27 Å, 3 Ir at 2.64–2.95 Å, 8 Cr at 2.65–2.74 Å